# Relaxed crystal structure (computed, machine-learned potential, ±0.03 eV per atom)

### Rb7EuFe6P8O34
Space group P-1 (No. 2), 56 atoms in the conventional cell
Cell: a = 9.230 Å, b = 9.841 Å, c = 9.959 Å, α = 92.00 °, β = 94.00 °, γ = 115.86 °
Rb ×2 at 0.0732 0.2059 0.3419
Rb ×2 at 0.6252 0.9812 0.3703
Rb ×2 at 0.6826 0.4397 0.9031
Rb ×1 at 0.5000 0.0000 0.0000
Eu ×1 at 0.5000 0.5000 0.5000
Fe ×2 at 0.1553 0.1058 0.9661
Fe ×2 at 0.8350 0.0927 0.7537
Fe ×2 at 0.8426 0.4237 0.2768
P ×2 at 0.7911 0.3309 0.5709
P ×2 at 0.1972 0.2642 0.6915
P ×2 at 0.9104 0.2331 0.0371
P ×2 at 0.5589 0.7565 0.7829
O ×2 at 0.3747 0.2167 0.0674
O ×2 at 0.8449 0.3101 0.4308
O ×2 at 0.0173 0.1602 0.6438
O ×2 at 0.1785 0.9133 0.8921
O ×2 at 0.2593 0.1926 0.8011
O ×2 at 0.9321 0.0063 0.8763
O ×2 at 0.2189 0.4194 0.7482
O ×2 at 0.0876 0.2673 0.0258
O ×2 at 0.6175 0.2699 0.2207
O ×2 at 0.2950 0.2833 0.5702
O ×2 at 0.7147 0.1729 0.6256
O ×2 at 0.6655 0.3925 0.5540
O ×2 at 0.8156 0.2181 0.8982
O ×2 at 0.9105 0.3688 0.1168
O ×2 at 0.5806 0.6267 0.7134
O ×2 at 0.6483 0.9022 0.7083
O ×2 at 0.9318 0.4387 0.6682
Volume 809.9 Å³ per formula unit, formation energy -136.94 eV per formula unit